Crystal structures (computed, machine-learned potential, ±1.2 kcal/mol per atom)

### Tm2OsAg
Space group Fm-3m (No. 225), 16 atoms in the conventional cell
Cell: a = 6.850 Å
Tm ×8; neighbours 4 Os at 2.97 Å, 4 Ag at 2.97 Å, 6 Tm at 3.42 Å
Ag ×4; neighbours 8 Tm at 2.97 Å, 6 Os at 3.42 Å
Os ×4; neighbours 8 Tm at 2.97 Å, 6 Ag at 3.42 Å
Volume 80.3 Å³ per formula unit, formation energy -27 kcal/mol

### AgP2
Space group P2_1/c (No. 14), 12 atoms in the conventional cell
Cell: a = 6.188 Å, b = 5.034 Å, c = 7.782 Å, β = 113.53 °
Ag ×4; neighbours 4 P at 2.49–2.67 Å, 3 Ag at 2.80–3.38 Å
P ×4; neighbours 3 P at 2.19–2.23 Å, 1 Ag at 2.49 Å
P ×4; neighbours 2 P at 2.19 Å, 3 Ag at 2.49–2.67 Å
Volume 55.6 Å³ per formula unit, formation energy -1 kcal/mol

Crystal structure (±0.05 eV/atom)

Ag3P11
Space group Cm (No. 8), 28 atoms in the conventional cell
Cell: a = 12.954 Å, b = 7.533 Å, c = 6.574 Å, β = 118.85 °
Ag ×2 at 0.2092 0.5000 0.9727
Ag ×2 at 0.9109 0.5000 0.1975
Ag ×2 at 0.4998 0.5000 0.9971
P ×2 at 0.6895 0.5000 0.9580
P ×2 at 0.0092 0.5000 0.9495
P ×2 at 0.4178 0.5000 0.2737
P ×4 at 0.9799 0.7547 0.4703
P ×4 at 0.7365 0.6502 0.4924
P ×4 at 0.1679 0.2232 0.7289
P ×4 at 0.9196 0.7296 0.7339
Volume 280.9 Å³ per formula unit, formation energy -0.020 eV/atom